Lowest-energy products of mixtures of solids, 0 K (computed, machine-learned potential)

YF3 + PuF4: no products of lower energy found
7 PbBr2 + 6 Ta → 7 Pb + 2 Ta3Br7   -101 ± 50 kJ/mol
GeSe2 + Sc2Se3: no products of lower energy found
VF5 + EuF3: no products of lower energy found
MgI2 + Pt: no products of lower energy found
3 HfCl4 + 4 Pr → 3 Hf + 4 PrCl3   -1156 ± 40 kJ/mol
MgTe + Ga: no products of lower energy found
18 WO2 + 13 UO3 → 13 UO2 + W18O49   -1439 ± 60 kJ/mol
SbF3 + Sc → Sb + ScF3   -719 ± 10 kJ/mol
2 SnSe + Th → 2 Sn + ThSe2   -394 ± 18 kJ/mol

Crystal structures (±0.05 eV/atom)

### Y5O4F7
Space group Pc (No. 7), 32 atoms in the conventional cell
Cell: a = 6.985 Å, b = 9.996 Å, c = 7.322 Å, β = 102.15 °
Y ×2 at 0.0063 0.7072 0.7773; neighbours 4 F at 2.18–2.27 Å, 3 O at 2.23–2.38 Å
Y ×2 at 0.9585 0.6415 0.3038; neighbours 4 F at 2.15–2.43 Å, 2 O at 2.17–2.20 Å
Y ×2 at 0.4170 0.2180 0.6555; neighbours 4 F at 2.13–2.27 Å, 2 O at 2.25 Å
Y ×2 at 0.5632 0.8813 0.7367; neighbours 4 F at 2.21–2.28 Å, 3 O at 2.21–2.38 Å
Y ×2 at 0.9608 0.9722 0.0928; neighbours 5 O at 2.12–2.37 Å, 1 F at 2.28 Å
O ×2 at 0.6214 0.9290 0.0618; neighbours 4 Y at 2.25–2.38 Å
O ×2 at 0.9890 0.8084 0.4979; neighbours 3 Y at 2.17–2.32 Å
O ×2 at 0.8838 0.9103 0.8093; neighbours 4 Y at 2.12–2.23 Å
O ×2 at 0.0899 0.7550 0.1032; neighbours 4 Y at 2.20–2.38 Å
F ×2 at 0.7010 0.6828 0.7974; neighbours 2 Y at 2.18–2.21 Å
F ×2 at 0.9079 0.4625 0.0748; neighbours 3 Y at 2.26–2.43 Å
F ×2 at 0.1730 0.5166 0.8760; neighbours 2 Y at 2.16–2.27 Å
F ×2 at 0.6460 0.3620 0.7064; neighbours 2 Y at 2.13–2.15 Å
F ×2 at 0.3268 0.2318 0.3438; neighbours 3 Y at 2.24–2.27 Å
F ×2 at 0.4633 0.2057 0.9561; neighbours 2 Y at 2.16–2.21 Å
F ×2 at 0.2922 0.0134 0.6970; neighbours 3 Y at 2.27–2.28 Å
Volume 249.9 Å³ per formula unit, formation energy -4.133 eV/atom

### SbNSe
Space group C2/m (No. 12), 12 atoms in the conventional cell
Cell: a = 5.342 Å, b = 5.338 Å, c = 8.939 Å, β = 98.66 °
Sb ×4 at 0.2805 0.0000 0.1189; neighbours 4 N at 2.16 Å
Se ×4 at 0.7199 0.5000 0.5401; neighbours 3 Se at 2.35–2.79 Å
N ×4 at 0.5000 0.2503 0.0000; neighbours 4 Sb at 2.16 Å
Volume 63.0 Å³ per formula unit, formation energy 0.379 eV/atom

### Na2PtH6
Space group Fm-3m (No. 225), 36 atoms in the conventional cell
Cell: a = 7.226 Å
Na ×8 at 0.7500 0.7500 0.2500; neighbours 12 H at 2.56 Å
H ×24 at 0.0000 0.0000 0.2741; neighbours 1 Pt at 1.63 Å, 4 Na at 2.56 Å
Pt ×4 at 0.5000 0.0000 0.0000; neighbours 6 H at 1.63 Å
Volume 94.3 Å³ per formula unit, formation energy -0.356 eV/atom
Same arrangement of atoms: Cs2SeCl6, K2HfF6, Ba2RuH6, Cs2ZrCl6

### MgCrP2O7
Space group P2_1/c (No. 14), 44 atoms in the conventional cell
Cell: a = 6.981 Å, b = 8.289 Å, c = 9.179 Å, β = 110.63 °
Mg ×4 at 0.6893 0.9336 0.8156; neighbours 5 O at 1.93–2.07 Å
Cr ×4 at 0.2382 0.0633 0.6087; neighbours 6 O at 2.01–2.41 Å
P ×4 at 0.0673 0.7413 0.2487; neighbours 4 O at 1.49–1.60 Å
P ×4 at 0.5390 0.2262 0.9717; neighbours 4 O at 1.50–1.58 Å
O ×4 at 0.7566 0.1844 0.0940; neighbours 2 P at 1.58–1.60 Å
O ×4 at 0.1251 0.5991 0.7020; neighbours 1 P at 1.49 Å, 1 Mg at 1.93 Å
O ×4 at 0.5457 0.3877 0.8931; neighbours 1 P at 1.53 Å, 1 Mg at 2.07 Å, 1 Cr at 2.10 Å
O ×4 at 0.9532 0.1091 0.3701; neighbours 1 P at 1.52 Å, 2 Cr at 2.01–2.41 Å
O ×4 at 0.4957 0.0876 0.8594; neighbours 1 P at 1.50 Å, 1 Mg at 2.00 Å, 1 Cr at 2.38 Å
O ×4 at 0.3875 0.2604 0.5574; neighbours 1 P at 1.53 Å, 1 Mg at 2.04 Å, 1 Cr at 2.08 Å
O ×4 at 0.8781 0.7529 0.7954; neighbours 1 P at 1.53 Å, 1 Mg at 2.05 Å, 1 Cr at 2.10 Å
Volume 124.3 Å³ per formula unit, formation energy -2.634 eV/atom

### Na6PbO5
Space group Cmcm (No. 63), 48 atoms in the conventional cell
Cell: a = 10.596 Å, b = 5.656 Å, c = 10.860 Å
Na ×8 at 0.0000 0.1759 0.4398; neighbours 5 O at 2.25–2.63 Å
Na ×8 at 0.7974 0.8692 0.7500; neighbours 5 O at 2.44 Å
Na ×8 at 0.7809 0.5000 0.5000; neighbours 4 O at 2.24–2.29 Å
Pb ×4 at 0.0000 0.2925 0.7500; neighbours 5 O at 2.10–2.15 Å
O ×4 at 0.0000 0.3361 0.2500; neighbours 1 Pb at 2.10 Å, 4 Na at 2.25–2.44 Å
O ×16 at 0.6388 0.6950 0.6146; neighbours 1 Pb at 2.15 Å, 6 Na at 2.24–2.63 Å
Volume 162.7 Å³ per formula unit, formation energy -1.479 eV/atom

### RbPO3
Space group P2_1/c (No. 14), 20 atoms in the conventional cell
Cell: a = 6.428 Å, b = 4.196 Å, c = 13.016 Å, β = 113.15 °
Rb ×4 at 0.3135 0.1396 0.0919; neighbours 10 O at 2.87–3.72 Å
P ×4 at 0.8602 0.4940 0.1786; neighbours 4 O at 1.48–1.61 Å
O ×4 at 0.6500 0.6458 0.1762; neighbours 1 P at 1.48 Å, 4 Rb at 2.88–3.70 Å
O ×4 at 0.8642 0.3395 0.0771; neighbours 1 P at 1.48 Å, 4 Rb at 2.87–3.72 Å
O ×4 at 0.0656 0.7541 0.7186; neighbours 2 P at 1.61 Å, 2 Rb at 3.17–3.72 Å
Volume 80.7 Å³ per formula unit, formation energy -2.568 eV/atom

### Zr6GeI14
Space group Cmce (No. 64), 84 atoms in the conventional cell
Cell: a = 15.969 Å, b = 14.214 Å, c = 12.935 Å
Zr ×16 at 0.1155 0.5703 0.6166; neighbours 1 Ge at 2.58 Å, 5 I at 2.86–3.03 Å
Zr ×8 at 0.5000 0.3518 0.8906; neighbours 1 Ge at 2.54 Å, 5 I at 2.87–3.18 Å
Ge ×4 at 0.5000 0.0000 0.5000; neighbours 6 Zr at 2.54–2.58 Å
I ×16 at 0.6258 0.4115 0.7461; neighbours 2 Zr at 2.87 Å
I ×16 at 0.6261 0.2466 0.5070; neighbours 2 Zr at 2.88 Å
I ×8 at 0.2500 0.6589 0.7500; neighbours 2 Zr at 3.03 Å
I ×8 at 0.2539 0.5000 0.5000; neighbours 2 Zr at 2.86 Å
I ×8 at 0.5000 0.1583 0.7664; neighbours 3 Zr at 2.95–3.18 Å
Volume 734.0 Å³ per formula unit, formation energy -1.105 eV/atom

### Pb2NbSe2ClO8
Space group P2_1 (No. 4), 28 atoms in the conventional cell
Cell: a = 8.478 Å, b = 5.390 Å, c = 10.689 Å, β = 111.78 °
Nb ×2 at 0.3415 0.4829 0.9324; neighbours 6 O at 1.77–2.21 Å
Pb ×2 at 0.1835 0.9342 0.2017; neighbours 5 O at 2.48–2.83 Å, 1 Cl at 2.88 Å
Pb ×2 at 0.6931 0.9791 0.4832; neighbours 6 O at 2.49–2.76 Å, 2 Cl at 2.89–3.14 Å
Se ×2 at 0.8833 0.4830 0.2042; neighbours 3 O at 1.66–1.73 Å
Se ×2 at 0.4846 0.4888 0.2734; neighbours 3 O at 1.69–1.72 Å
Cl ×2 at 0.1361 0.0051 0.4528; neighbours 3 Pb at 2.88–3.14 Å
O ×2 at 0.8273 0.6950 0.0734; neighbours 1 Se at 1.73 Å, 1 Nb at 2.10 Å
O ×2 at 0.8782 0.2119 0.1185; neighbours 1 Se at 1.72 Å, 1 Nb at 2.13 Å, 1 Pb at 2.83 Å
O ×2 at 0.0916 0.5362 0.2685; neighbours 1 Se at 1.66 Å, 2 Pb at 2.48–2.62 Å
O ×2 at 0.4396 0.7159 0.3687; neighbours 1 Se at 1.72 Å, 3 Pb at 2.49–2.59 Å
O ×2 at 0.4196 0.2392 0.3375; neighbours 1 Se at 1.69 Å, 3 Pb at 2.58–2.76 Å
O ×2 at 0.3183 0.5522 0.1286; neighbours 1 Se at 1.70 Å, 1 Nb at 2.21 Å, 1 Pb at 2.61 Å
O ×2 at 0.5344 0.2949 0.0408; neighbours 2 Nb at 1.91–1.95 Å
O ×2 at 0.3299 0.4170 0.7672; neighbours 1 Nb at 1.77 Å, 1 Pb at 2.63 Å
Volume 226.8 Å³ per formula unit, formation energy -1.553 eV/atom

Lowest-energy products of mixtures of solids, 0 K

YF3 + MgF2: no products of lower energy found
BaI2 + Zn: no products of lower energy found
3 FeS + 2 Gd = 3 Fe + Gd2S3   -212 ± 6 kcal/mol

Polymorphs of YF3 (±3 kJ/mol)

1) P-3c1, 45.2 Å³ per formula unit, energy above the lowest 10.7 kJ/mol
   Y: 11 F at 2.25–2.91 Å
   F: 4 Y at 2.30–2.91 Å
   F: 3 Y at 2.25 Å
   F: 3 Y at 2.33 Å
2) Pm-3m, 49.4 Å³ per formula unit, energy above the lowest 86.2 kJ/mol
   Y: 10 F at 2.32–2.65 Å
   F: 3 Y at 2.32 Å
   F: 6 Y at 2.65 Å
3) Pnma, 47.2 Å³ per formula unit, energy above the lowest 0.0 kJ/mol
   Y: 9 F at 2.28–2.48 Å
   F: 3 Y at 2.28 Å
   F: 3 Y at 2.28–2.48 Å

Polymorphs of LiYF4 (±4 kJ/mol)

a) P4/nbm, 69.4 Å³ per formula unit, energy above the lowest 10.2 kJ/mol
   Li: 4 F at 1.90 Å
   Y: 8 F at 2.26 Å
   F: 1 Li at 1.90 Å, 2 Y at 2.26 Å
b) C2/c, 70.4 Å³ per formula unit, energy above the lowest 0.0 kJ/mol
   Li: 4 F at 1.88 Å
   Y: 8 F at 2.24–2.29 Å
   F: 1 Li at 1.88 Å, 2 Y at 2.24–2.29 Å
   F: 1 Li at 1.88 Å, 2 Y at 2.24–2.29 Å
c) I4_1/a, 70.5 Å³ per formula unit, energy above the lowest 0.0 kJ/mol
   Li: 4 F at 1.88 Å
   Y: 8 F at 2.24–2.29 Å
   F: 1 Li at 1.88 Å, 2 Y at 2.24–2.29 Å

Crystal structures (±0.05 eV/atom)

### Na2LiYF6
Space group Fm-3m (No. 225), 40 atoms in the conventional cell
Cell: a = 8.189 Å
Na ×8; neighbours 12 F at 2.90 Å
Li ×4; neighbours 6 F at 1.97 Å
Y ×4; neighbours 6 F at 2.13 Å
F ×24; neighbours 1 Li at 1.97 Å, 1 Y at 2.13 Å, 4 Na at 2.90 Å
Volume 137.3 Å³ per formula unit, formation energy -3.444 eV/atom
Same arrangement of atoms: Ba2TiUO6, Ba2PrHfO6, NiLa2ZrO6, Cs2TlAuI6

---

### Li2UO4
Space group I4/mmm (No. 139), 14 atoms in the conventional cell
Cell: a = 4.244 Å, c = 9.246 Å
Li ×4; neighbours 6 O at 2.15–2.31 Å
U ×2; neighbours 6 O at 1.95–2.12 Å
O ×4; neighbours 2 U at 2.12 Å, 2 Li at 2.31 Å
O ×4; neighbours 1 U at 1.95 Å, 4 Li at 2.15 Å
Volume 83.3 Å³ per formula unit, formation energy -2.901 eV/atom
Same arrangement of atoms: Li2FeF4, Li2MnF4, Li2VF4

---

### Na4Mg3GeP2S4O24
Space group P1 (No. 1), 114 atoms in the conventional cell
Cell: a = 8.552 Å, b = 8.556 Å, c = 21.551 Å, α = 89.84 °, β = 89.73 °, γ = 60.10 °
Na: neighbours 6 to 9 O at 2.25–3.04 Å
Mg: neighbours 6 O at 1.92–2.29 Å
Ge: neighbours 6 O at 1.78–1.99 Å
P: neighbours 4 O at 1.48–1.60 Å
S: neighbours 4 O at 1.43–1.52 Å
O: neighbours 0 to 1 S at 1.43–1.52 Å, 0 to 1 Mg at 1.92–2.29 Å, 0 to 3 Na at 2.25–3.04 Å, 0 to 1 P at 1.48–1.60 Å, 0 to 1 Ge at 1.78–1.99 Å
Volume 455.6 Å³ per formula unit, formation energy -2.244 eV/atom

---

### ZnInSnAs3
Space group Cm (No. 8), 12 atoms in the conventional cell
Cell: a = 13.857 Å, b = 4.185 Å, c = 5.898 Å, β = 115.15 °
Zn ×2; neighbours 4 As at 2.44–2.50 Å
In ×2; neighbours 4 As at 2.61–2.64 Å
Sn ×2; neighbours 4 As at 2.58–2.63 Å
As ×2; neighbours 2 Zn at 2.44 Å, 1 Sn at 2.58 Å, 1 In at 2.61 Å
As ×2; neighbours 1 Zn at 2.48 Å, 1 Sn at 2.59 Å, 2 In at 2.61 Å
As ×2; neighbours 1 Zn at 2.50 Å, 2 Sn at 2.63 Å, 1 In at 2.64 Å
Volume 154.8 Å³ per formula unit, formation energy -0.277 eV/atom

---

### MgV4P4O20
Space group P1 (No. 1), 29 atoms in the conventional cell
Cell: a = 5.094 Å, b = 7.349 Å, c = 10.072 Å, α = 108.23 °, β = 91.69 °, γ = 110.07 °
Mg ×1; neighbours 6 O at 2.04–2.20 Å
V ×1; neighbours 6 O at 1.60–2.35 Å
V ×1; neighbours 6 O at 1.63–2.34 Å
V ×1; neighbours 6 O at 1.59–2.20 Å
V ×1; neighbours 6 O at 1.58–2.39 Å
P ×1; neighbours 4 O at 1.50–1.56 Å
P ×1; neighbours 4 O at 1.51–1.56 Å
P ×1; neighbours 4 O at 1.51–1.56 Å
P ×1; neighbours 4 O at 1.51–1.55 Å
O ×1; neighbours 1 P at 1.55 Å, 1 V at 1.81 Å
O ×1; neighbours 1 P at 1.51 Å, 1 V at 1.96 Å
O ×1; neighbours 2 V at 1.58–2.34 Å
O ×1; neighbours 1 P at 1.54 Å, 1 V at 2.00 Å, 1 Mg at 2.12 Å
O ×1; neighbours 1 P at 1.56 Å, 1 V at 1.99 Å, 1 Mg at 2.09 Å
O ×1; neighbours 1 P at 1.51 Å, 1 V at 1.93 Å
O ×1; neighbours 1 P at 1.55 Å, 1 V at 1.84 Å
O ×1; neighbours 2 V at 1.60–2.20 Å
O ×1; neighbours 1 P at 1.56 Å, 1 V at 1.83 Å
O ×1; neighbours 1 P at 1.52 Å, 1 V at 1.89 Å
O ×1; neighbours 1 P at 1.51 Å, 1 V at 1.94 Å
O ×1; neighbours 1 P at 1.55 Å, 1 V at 2.04 Å, 1 Mg at 2.20 Å
O ×1; neighbours 2 V at 1.59–2.39 Å
O ×1; neighbours 1 P at 1.50 Å, 1 V at 1.93 Å
O ×1; neighbours 1 P at 1.54 Å, 1 V at 2.02 Å, 1 Mg at 2.14 Å
O ×1; neighbours 1 P at 1.51 Å, 1 V at 1.93 Å
O ×1; neighbours 1 P at 1.51 Å, 1 V at 1.91 Å
O ×1; neighbours 2 V at 1.63–2.35 Å, 1 Mg at 2.04 Å
O ×1; neighbours 1 P at 1.56 Å, 1 V at 2.05 Å, 1 Mg at 2.17 Å
O ×1; neighbours 1 P at 1.52 Å, 1 V at 1.88 Å
Volume 332.4 Å³ per formula unit, formation energy -2.512 eV/atom

---

### MgLa2V2O8
Space group C2 (No. 5), 26 atoms in the conventional cell
Cell: a = 6.617 Å, b = 10.642 Å, c = 6.318 Å, β = 120.73 °
La ×2; neighbours 8 O at 2.40–2.63 Å
La ×2; neighbours 8 O at 2.45–2.61 Å
Mg ×2; neighbours 4 O at 1.96 Å
V ×2; neighbours 4 O at 1.76–1.82 Å
V ×2; neighbours 4 O at 1.73–1.88 Å
O ×4; neighbours 1 V at 1.73 Å, 2 La at 2.45–2.62 Å
O ×4; neighbours 1 V at 1.76 Å, 2 La at 2.40–2.46 Å
O ×4; neighbours 1 V at 1.82 Å, 1 Mg at 1.96 Å, 2 La at 2.61–2.63 Å
O ×4; neighbours 1 V at 1.88 Å, 1 Mg at 1.96 Å, 2 La at 2.51–2.55 Å
Volume 191.2 Å³ per formula unit, formation energy -3.061 eV/atom